# Relaxed crystal structure (calculated, machine-learned potential, ±0.05 eV/atom)

### Mg4Sm23Rh7
Space group P6_3mc (No. 186), 68 atoms in the conventional cell
Cell: a = 9.821 Å, c = 22.121 Å
Sm ×6 at 0.2083 0.4166 0.7203; neighbours 3 Rh at 2.83–3.63 Å, 10 Sm at 3.61–3.77 Å, 2 Mg at 3.61 Å
Sm ×6 at 0.7923 0.5846 0.9474; neighbours 2 Rh at 2.80–2.83 Å, 2 Mg at 3.58 Å, 10 Sm at 3.68–3.71 Å
Sm ×6 at 0.2105 0.4209 0.9925; neighbours 1 Mg at 3.37 Å, 11 Sm at 3.49–3.91 Å, 2 Rh at 3.54 Å
Sm ×6 at 0.8720 0.7441 0.6367; neighbours 4 Rh at 2.83–3.48 Å, 1 Mg at 3.34 Å, 10 Sm at 3.46–3.77 Å
Sm ×6 at 0.4572 0.9145 0.8571; neighbours 2 Mg at 3.35 Å, 2 Rh at 3.49–3.57 Å, 10 Sm at 3.53–3.69 Å
Sm ×2 at 0.0000 0.0000 0.9990; neighbours 3 Rh at 2.84 Å, 3 Mg at 3.50 Å, 9 Sm at 3.58–3.74 Å
Sm ×6 at 0.4592 0.9184 0.5843; neighbours 3 Rh at 2.88–2.92 Å, 11 Sm at 3.68–3.75 Å
Sm ×6 at 0.7947 0.5894 0.7812; neighbours 3 Rh at 2.84–2.86 Å, 9 Sm at 3.46–3.78 Å, 3 Mg at 3.53–3.55 Å
Sm ×2 at 0.6667 0.3333 0.6416; neighbours 3 Rh at 2.87 Å, 12 Sm at 3.50–3.91 Å
Mg ×2 at 0.0000 0.0000 0.7513; neighbours 3 Mg at 3.06 Å, 9 Sm at 3.34–3.61 Å
Mg ×6 at 0.1061 0.2122 0.8631; neighbours 3 Mg at 3.06–3.13 Å, 9 Sm at 3.35–3.61 Å
Rh ×6 at 0.5211 0.0423 0.7072; neighbours 9 Sm at 2.83–3.49 Å
Rh ×2 at 0.6667 0.3333 0.8637; neighbours 9 Sm at 2.83–3.57 Å
Rh ×6 at 0.1439 0.2877 0.5639; neighbours 9 Sm at 2.80–3.63 Å
Volume 923.8 Å³ per formula unit, formation energy -0.403 eV/atom
Same arrangement of atoms: Mg4Nd23Rh7, La23Rh7Cd4, Pr23Rh7Cd4, Sm23Rh7Cd4